Crystal structure (computed, ±0.05 eV/atom)

### CoAlN2
Space group Pna2_1 (No. 33), 16 atoms in the conventional cell
Cell: a = 5.410 Å, b = 6.270 Å, c = 4.996 Å
Al ×4; neighbours 4 N at 1.87–1.89 Å
Co ×4; neighbours 4 N at 1.92 Å
N ×4; neighbours 2 Al at 1.88 Å, 2 Co at 1.92 Å
N ×4; neighbours 2 Al at 1.87 Å, 2 Co at 1.93 Å
Volume 42.4 Å³ per formula unit, formation energy -0.428 eV/atom

---

Crystal structure (±1.2 kcal/mol per atom)

SrIn5
Space group P6/mmm (No. 191), 6 atoms in the conventional cell
Cell: a = 6.197 Å, c = 5.147 Å
Sr ×1 at 0.0000 0.0000 0.0000; neighbours 18 In at 3.58–4.03 Å
In ×3 at 0.0000 0.5000 0.5000; neighbours 8 In at 3.10–3.13 Å, 4 Sr at 4.03 Å
In ×2 at 0.6667 0.3333 0.0000; neighbours 6 In at 3.13 Å, 3 Sr at 3.58 Å
Volume 171.2 Å³ per formula unit, formation energy -24 kcal/mol